## Reaction energies between solids at 0 K (computed)

Cs2Te + BeSe → Cs2Se + BeTe
Formation energies (eV): Cs2Te -3.675; BeSe -2.106; Cs2Se -3.876; BeTe -1.117.
ΔE = 1×(-3.876) + 1×(-1.117) − 1×(-3.675) − 1×(-2.106) ≈ 0.79 ± 0.15 eV

Sr3N2 + Gd2O3 → 3 SrO + 2 GdN
Formation energies (eV): Sr3N2 -2.964; Gd2O3 -19.061; SrO -6.148; GdN -3.496.
ΔE = 3×(-6.148) + 2×(-3.496) − 1×(-2.964) − 1×(-19.061) ≈ -3.41 ± 0.3 eV

2 SrO + ZrTe2 → 2 SrTe + ZrO2
Formation energies (eV): SrO -6.148; ZrTe2 -3.079; SrTe -4.043; ZrO2 -11.399.
ΔE = 2×(-4.043) + 1×(-11.399) − 2×(-6.148) − 1×(-3.079) ≈ -4.11 ± 0.2 eV

3 Rb2S + Sc2Te3 → 3 Rb2Te + Sc2S3
Formation energies (eV): Rb2S -3.636; Sc2Te3 -7.156; Rb2Te -3.519; Sc2S3 -11.074.
ΔE = 3×(-3.519) + 1×(-11.074) − 3×(-3.636) − 1×(-7.156) ≈ -3.57 ± 0.4 eV

Sr3N2 + Al2S3 → 3 SrS + 2 AlN
Formation energies (eV): Sr3N2 -2.964; Al2S3 -6.615; SrS -4.971; AlN -3.260.
ΔE = 3×(-4.971) + 2×(-3.260) − 1×(-2.964) − 1×(-6.615) ≈ -11.85 ± 0.3 eV

3 SrI2 + Sc2Se3 → 3 SrSe + 2 ScI3
Formation energies (eV): SrI2 -5.885; Sc2Se3 -9.849; SrSe -4.762; ScI3 -5.196.
ΔE = 3×(-4.762) + 2×(-5.196) − 3×(-5.885) − 1×(-9.849) ≈ 2.83 ± 0.4 eV


3 MgS + 2 YF3 -> 3 MgF2 + Y2S3   -78 ± 30 kJ/mol
2 Gd2S3 + 3 ZrCl4 -> 4 GdCl3 + 3 ZrS2   -300 ± 60 kJ/mol
2 K2Se + ZrTe2 -> 2 K2Te + ZrSe2   -88 ± 30 kJ/mol
2 RbF + CdBr2 -> 2 RbBr + CdF2   -62 ± 5 kJ/mol